Isostructural BaNdX4O12, X = Ti, Mn, Fe and Ni, P4/mmm (No. 123) (calculated, from a machine-learned potential, ±0.03 eV/atom)

compound,a (Å),c (Å),volume per formula unit (Å³),formation energy from the elements (eV/atom)
BaNdTi4O12,5.430,7.821,230.5,-2.868
BaNdMn4O12,5.304,7.488,210.7,-1.841
BaNdFe4O12,5.331,7.493,212.9,-1.575
BaNdNi4O12,5.351,7.527,215.5,-0.991


Isostructural ANi2As2, A = La, Ce, Pr, Nd, Sm, Eu and Gd, I4/mmm (No. 139) (±5 kJ/mol per atom)

LaNi2As2: a 4.125 Å; c 9.977 Å; volume per formula unit 84.9 Å³; A–As distance 3.21 Å; formation energy from the elements −459 kJ/mol. CeNi2As2: a 4.092 Å; c 9.895 Å; volume per formula unit 82.8 Å³; A–As distance 3.17 Å; formation energy from the elements −462 kJ/mol. PrNi2As2: a 4.075 Å; c 9.899 Å; volume per formula unit 82.2 Å³; A–As distance 3.16 Å; formation energy from the elements −454 kJ/mol. NdNi2As2: a 4.061 Å; c 9.878 Å; volume per formula unit 81.5 Å³; A–As distance 3.15 Å; formation energy from the elements −451 kJ/mol. SmNi2As2: a 4.040 Å; c 9.850 Å; volume per formula unit 80.4 Å³; A–As distance 3.13 Å; formation energy from the elements −444 kJ/mol. EuNi2As2: a 4.085 Å; c 10.085 Å; volume per formula unit 84.2 Å³; A–As distance 3.18 Å; formation energy from the elements −388 kJ/mol. GdNi2As2: a 4.022 Å; c 9.823 Å; volume per formula unit 79.4 Å³; A–As distance 3.11 Å; formation energy from the elements −431 kJ/mol.


Isostructural JNi2P2, J = La, Ce, Pr, Nd, Sm, Eu, Gd, Tb, Dy, Ho, Er, Tm and Yb, I4/mmm (No. 139) (±1.2 kcal/mol per atom)

compound	a (Å)	c (Å)	J–P distance (Å)	formation energy (kcal/mol)
LaNi2P2	3.997	9.548	3.08	-123
CeNi2P2	3.950	9.424	3.04	-127
PrNi2P2	3.944	9.433	3.03	-125
NdNi2P2	3.929	9.409	3.02	-126
SmNi2P2	3.901	9.371	2.99	-126
EuNi2P2	3.924	9.438	3.01	-106
GdNi2P2	3.884	9.339	2.98	-125
TbNi2P2	3.867	9.320	2.96	-126
DyNi2P2	3.858	9.298	2.96	-125
HoNi2P2	3.849	9.284	2.95	-125
ErNi2P2	3.839	9.274	2.94	-124
TmNi2P2	3.830	9.268	2.93	-123
YbNi2P2	3.840	9.325	2.94	-111


Isostructural BaNiE2O5, E = Pr, Gd, Dy, Er and Tm, Immm (No. 71) (±0.7 kcal/mol per atom)

BaNiPr2O5: a 3.837 Å; b 5.905 Å; c 11.609 Å; volume per formula unit 131.5 Å³; formation energy -627 kcal/mol. BaNiGd2O5: a 3.782 Å; b 5.785 Å; c 11.402 Å; volume per formula unit 124.7 Å³; formation energy -639 kcal/mol. BaNiDy2O5: a 3.768 Å; b 5.733 Å; c 11.284 Å; volume per formula unit 121.9 Å³; formation energy -646 kcal/mol. BaNiEr2O5: a 3.749 Å; b 5.700 Å; c 11.226 Å; volume per formula unit 120.0 Å³; formation energy -651 kcal/mol. BaNiTm2O5: a 3.743 Å; b 5.680 Å; c 11.183 Å; volume per formula unit 118.9 Å³; formation energy -650 kcal/mol.